## Relaxed crystal structures (computed, ±0.007 eV per atom)

Rb
Space group I4/mmm (No. 139), 2 atoms in the conventional cell
Cell: a = 5.296 Å, c = 6.216 Å
Rb ×2 at 0.0000 0.0000 0.5000
Volume 87.2 Å³ per formula unit, formation energy 0.00 eV per formula unit

Rb
Space group I-43m (No. 217), 58 atoms in the conventional cell
Cell: a = 17.171 Å
Rb ×2 at 0.5000 0.5000 0.5000
Rb ×8 at 0.3194 0.6806 0.3194
Rb ×24 at 0.3615 0.9548 0.3615
Rb ×24 at 0.4076 0.2176 0.4076
Volume 87.3 Å³ per formula unit, formation energy 0.01 eV per formula unit
Same arrangement of atoms: K, Na